## Polymorphs of C3H9BO3 (calculated, ±2 kcal/mol)

A) P1, 134.4 Å³ per formula unit, energy above the lowest 7.2 kcal/mol; a = 5.024 Å, b = 6.424 Å, c = 8.643 Å, α = 105.4 °, β = 90.5 °, γ = 90.0 °
   B: 3 O at 1.36 Å
   H: 1 C at 1.09 Å
   C: 3 H at 1.09 Å, 1 O at 1.42 Å
   O: 1 B at 1.36 Å, 1 C at 1.42 Å

B) P6_3/m, 132.0 Å³ per formula unit, energy above the lowest 0.0 kcal/mol; a = 6.895 Å, c = 6.411 Å
   B: 3 O at 1.36 Å
   H: 1 C at 1.09 Å
   C: 3 H at 1.09 Å, 1 O at 1.43 Å
   O: 1 B at 1.36 Å, 1 C at 1.43 Å


## Polymorphs of C3N (±3 kJ/mol)

A) R-3m, 48.1 Å³ per formula unit, energy above the lowest 283.0 kJ/mol
   C: 1 to 2 C at 1.27 Å, 0 to 1 N at 1.23 Å
   N: 2 C at 1.23 Å

B) P1, 31.3 Å³ per formula unit, energy above the lowest 167.3 kJ/mol
   C: 1 to 3 C at 1.32–1.64 Å, 0 to 2 N at 1.27–1.54 Å
   N: 2 to 3 C at 1.27–1.54 Å

C) Imma, 35.8 Å³ per formula unit, energy above the lowest 133.5 kJ/mol
   C: 1 N at 1.33–1.43 Å, 2 C at 1.36–1.43 Å
   N: 3 C at 1.33–1.43 Å

D) Amm2, 31.8 Å³ per formula unit, energy above the lowest 0.0 kJ/mol
   C: 1 to 3 C at 1.39 Å, 0 to 2 N at 1.39 Å
   N: 3 C at 1.39 Å


## Polymorphs of C3N2 (±0.8 kcal/mol)

a) Pm-3m, 32.3 Å³ per formula unit, relative energy 0.4 kcal/mol
   C: 2 N at 1.43 Å, 2 C at 1.58 Å
   N: 3 C at 1.43 Å
b) P-43m, 32.1 Å³ per formula unit, relative energy 0.0 kcal/mol
   C: 2 N at 1.42–1.44 Å, 2 C at 1.57 Å
   N: 3 C at 1.42 Å
   N: 3 C at 1.44 Å


## Polymorphs of C3NCl (±3 kJ/mol)

a) P-1, 94.8 Å³ per formula unit, energy above the lowest 51.9 kJ/mol; a = 5.321 Å, b = 5.385 Å, c = 7.271 Å, α = 70.0 °, β = 85.2 °, γ = 75.5 °
   C (0.366, 0.719, 0.703): 2 C at 1.33–1.42 Å, 1 Cl at 1.72 Å
   C (0.116, 0.781, 0.787): 1 N at 1.16 Å, 1 C at 1.42 Å
   C (0.544, 0.089, 0.434): 2 C at 1.25–1.33 Å
   N (0.911, 0.834, 0.853): 1 C at 1.16 Å
   Cl (0.541, 0.388, 0.784): 1 C at 1.72 Å

b) P2_1/m, 59.9 Å³ per formula unit, energy above the lowest 0.0 kJ/mol; a = 3.290 Å, b = 6.711 Å, c = 5.428 Å, β = 92.5 °
   C (0.826, 0.250, 0.923): 1 N at 1.43 Å, 2 C at 1.52 Å, 1 Cl at 1.81 Å
   C (0.511, 0.098, 0.995): 2 C at 1.32–1.52 Å, 1 N at 1.44 Å
   N (0.219, 0.250, 0.047): 3 C at 1.43 Å
   Cl (0.872, 0.250, 0.591): 1 C at 1.81 Å


## Polymorphs of C4As2S2O (±6 kJ/mol)

A) P-1, 164.9 Å³ per formula unit, relative energy 0.0 kJ/mol; a = 4.413 Å, b = 10.418 Å, c = 14.992 Å, α = 104.5 °, β = 98.4 °, γ = 90.1 °
   As: 1 O at 1.79–1.81 Å, 1 C at 1.94–1.98 Å, 1 S at 2.28–2.33 Å
   C: 1 to 2 C at 1.27–1.33 Å, 0 to 1 S at 1.77–1.97 Å, 0 to 1 As at 1.94–1.98 Å
   S: 1 to 2 C at 1.77–1.97 Å, 1 As at 2.28–2.33 Å
   O: 2 As at 1.79–1.81 Å

B) C2/c, 171.2 Å³ per formula unit, relative energy 29.8 kJ/mol; a = 22.866 Å, b = 5.682 Å, c = 10.703 Å, β = 99.9 °
   As: 1 O at 1.78–1.83 Å, 2 C at 1.90–1.99 Å
   C: 0 to 1 C at 1.22–1.34 Å, 0 to 1 S at 1.68–1.76 Å, 0 to 2 As at 1.90–1.99 Å
   S: 1 to 2 C at 1.68–1.76 Å, 0 to 1 S at 2.08 Å
   O: 2 As at 1.78–1.83 Å


## Polymorphs of C4H10N2S (±7 meV/atom)

A) P2_1/c, 150.9 Å³ per formula unit, energy above the lowest 1 meV/atom
   H: 0 to 1 N at 1.01 Å, 0 to 1 C at 1.08 Å
   C: 1 to 2 N at 1.34–1.46 Å, 0 to 1 S at 1.70 Å, 0 to 3 H at 1.08 Å
   S: 1 C at 1.70 Å
   N: 2 to 3 C at 1.34–1.46 Å, 0 to 1 H at 1.01 Å

B) P2_1/c, 152.3 Å³ per formula unit, energy above the lowest 0 meV/atom
   H: 0 to 1 N at 1.02 Å, 0 to 1 C at 1.09 Å
   C: 1 to 2 N at 1.34–1.46 Å, 0 to 1 S at 1.70 Å, 0 to 3 H at 1.09 Å
   S: 1 C at 1.70 Å
   N: 2 to 3 C at 1.34–1.46 Å, 0 to 1 H at 1.02 Å